## Crystal structures (calculated, machine-learned potential, ±0.9 kcal/mol per atom)

### CsUP2O8
Space group P2_1/m (No. 11), 24 atoms in the conventional cell
Cell: a = 8.306 Å, b = 5.511 Å, c = 9.044 Å, β = 113.68 °
Cs ×2 at 0.5097 0.2500 0.7485
U ×2 at 0.9878 0.2500 0.2228
P ×2 at 0.1569 0.2500 0.9825
P ×2 at 0.2173 0.7500 0.4914
O ×2 at 0.9587 0.2500 0.9365
O ×2 at 0.2367 0.2500 0.1674
O ×2 at 0.4091 0.7500 0.5407
O ×4 at 0.2127 0.4747 0.9127
O ×4 at 0.1253 0.5241 0.3885
O ×2 at 0.1680 0.7500 0.6394
Volume 189.6 Å³ per formula unit, formation energy -786 kcal/mol

### CsU2P4O16
Space group P-1 (No. 2), 46 atoms in the conventional cell
Cell: a = 6.520 Å, b = 6.796 Å, c = 15.099 Å, α = 80.53 °, β = 77.89 °, γ = 89.94 °
Cs ×2 at 0.2979 0.7500 0.9973
U ×2 at 0.6720 0.2967 0.3382
U ×2 at 0.0146 0.2037 0.6596
P ×2 at 0.1042 0.2666 0.4106
P ×2 at 0.5174 0.2339 0.5888
P ×2 at 0.7254 0.6795 0.1627
P ×2 at 0.8927 0.8249 0.8363
O ×2 at 0.6001 0.2063 0.4904
O ×2 at 0.0845 0.2899 0.5110
O ×2 at 0.5954 0.5000 0.2368
O ×2 at 0.8358 0.0110 0.7580
O ×2 at 0.6372 0.9419 0.3599
O ×2 at 0.0002 0.5556 0.6390
O ×2 at 0.6247 0.5876 0.4028
O ×2 at 0.0267 0.9134 0.5983
O ×2 at 0.3323 0.2477 0.3671
O ×2 at 0.7032 0.2560 0.6337
O ×2 at 0.8896 0.2246 0.2298
O ×2 at 0.1195 0.2715 0.7653
O ×2 at 0.1403 0.4056 0.9113
O ×2 at 0.0608 0.0780 0.0899
O ×2 at 0.5896 0.8499 0.1503
O ×2 at 0.7334 0.6648 0.8481
Volume 322.4 Å³ per formula unit, formation energy -1411 kcal/mol

### CsUP3O11
Space group P2_1/c (No. 14), 64 atoms in the conventional cell
Cell: a = 7.043 Å, b = 10.785 Å, c = 13.410 Å, β = 105.92 °
Cs ×4 at 0.3351 0.4922 0.1106
U ×4 at 0.1608 0.7296 0.3254
P ×4 at 0.7144 0.7999 0.1143
P ×4 at 0.6790 0.1290 0.8925
P ×4 at 0.2865 0.1404 0.0962
O ×4 at 0.6324 0.6787 0.0740
O ×4 at 0.8735 0.7210 0.3876
O ×4 at 0.2548 0.7220 0.6721
O ×4 at 0.2487 0.3851 0.4765
O ×4 at 0.8942 0.6888 0.7024
O ×4 at 0.4458 0.3842 0.3512
O ×4 at 0.7448 0.5045 0.3637
O ×4 at 0.7784 0.3801 0.1200
O ×4 at 0.7381 0.1469 0.0063
O ×4 at 0.1057 0.9198 0.7709
O ×4 at 0.4922 0.3177 0.6448
Volume 244.9 Å³ per formula unit, formation energy -1009 kcal/mol